## Ba nitrides (calculated, from a machine-learned potential, ±1.2 kcal/mol per atom of the compound)

- Ba3N: N per Ba 0.33, formation energy per Ba -12 kcal/mol, formation energy per N -35 kcal/mol
- Ba2N: N per Ba 0.50, formation energy per Ba -18 kcal/mol, formation energy per N -35 kcal/mol
- BaN2: N per Ba 2.00, formation energy per Ba -34 kcal/mol, formation energy per N -17 kcal/mol


## Crystal structures of Ba3Mn2N4 (±7 meV/atom)

1) P-1, 158.0 Å³ per formula unit, relative energy 104 meV/atom; a = 5.878 Å, b = 7.421 Å, c = 7.494 Å, α = 75.7 °, β = 86.8 °, γ = 86.6 °
   Ba: 6 to 7 N at 2.67–3.35 Å
   Mn: 4 N at 1.82–2.19 Å, 1 Mn at 2.55–2.61 Å
   N: 2 Mn at 1.82–2.19 Å, 5 Ba at 2.67–3.35 Å
2) Pnna, 156.7 Å³ per formula unit, relative energy 0 meV/atom; a = 6.141 Å, b = 10.207 Å, c = 10.002 Å
   Ba: 6 N at 2.65–3.35 Å
   Mn: 4 N at 1.85–2.07 Å, 2 Mn at 2.64 Å
   N: 2 Mn at 1.85–2.07 Å, 4 to 5 Ba at 2.65–3.35 Å


## Ba7MN6 in Pbcn (No. 60): M = Ti, Zr and Hf (±1.2 kcal/mol per atom)

| compound | a (Å) | b (Å) | c (Å) | volume per formula unit (Å³) | M–N distance (Å) | energy of formation (kcal/mol) |
| --- | --- | --- | --- | --- | --- | --- |
| Ba7TiN6 | 12.278 | 6.948 | 14.453 | 308.2 | 1.95 | -256 |
| Ba7ZrN6 | 12.399 | 7.068 | 14.691 | 321.9 | 2.08 | -251 |
| Ba7HfN6 | 12.380 | 7.055 | 14.672 | 320.4 | 2.07 | -257 |


## Relaxed crystal structures

### Na58Li26Ba38N
Space group Imm2 (No. 44), 246 atoms in the conventional cell
Cell: a = 19.223 Å, b = 19.365 Å, c = 27.173 Å
Ba ×4 at 0.3127 0.0000 0.8441
Ba ×4 at 0.6225 0.0000 0.0036
Ba ×4 at 0.1891 0.0000 0.0951
Ba ×8 at 0.8839 0.1988 0.6579
Ba ×8 at 0.7948 0.8853 0.3404
Ba ×4 at 0.5000 0.8781 0.4927
Ba ×8 at 0.8096 0.8139 0.1879
Ba ×4 at 0.5000 0.3125 0.4053
Ba ×8 at 0.3141 0.6895 0.3117
Ba ×4 at 0.6823 0.0000 0.4549
Ba ×4 at 0.0000 0.1852 0.4055
Ba ×2 at 0.5000 0.0000 0.7490
Ba ×4 at 0.0000 0.3160 0.5421
Ba ×4 at 0.5000 0.1874 0.6542
Ba ×4 at 0.1871 0.0000 0.5914
Ba ×2 at 0.0000 0.0000 0.0002
Na ×8 at 0.4080 0.3137 0.5467
Na ×4 at 0.4074 0.0000 0.6029
Na ×4 at 0.8430 0.0000 0.7365
Na ×4 at 0.0000 0.0990 0.5481
Na ×8 at 0.3175 0.2191 0.4501
Na ×8 at 0.3158 0.8406 0.5765
Na ×8 at 0.3100 0.0975 0.7025
Na ×4 at 0.0000 0.1557 0.2616
Na ×8 at 0.5979 0.8089 0.7960
Na ×4 at 0.5000 0.0932 0.8940
Na ×8 at 0.8413 0.6846 0.4224
Na ×8 at 0.8400 0.8400 0.4992
Na ×2 at 0.0000 0.0000 0.3388
Na ×4 at 0.1007 0.0000 0.4485
Na ×8 at 0.2151 0.3205 0.5526
Na ×4 at 0.0000 0.0943 0.1387
Na ×4 at 0.0000 0.9026 0.7678
Na ×8 at 0.6872 0.4085 0.4535
Na ×4 at 0.0952 0.0000 0.8615
Na ×4 at 0.1032 0.0000 0.2319
Na ×2 at 0.0000 0.0000 0.6581
Li ×4 at 0.5622 0.0000 0.2276
Li ×8 at 0.5921 0.1467 0.3651
Li ×4 at 0.5000 0.9035 0.2880
Li ×4 at 0.6036 0.0000 0.3123
Li ×4 at 0.5000 0.2391 0.2742
Li ×2 at 0.5000 0.0000 0.1157
Li ×4 at 0.2753 0.0000 0.2263
Li ×8 at 0.3606 0.1438 0.2487
Li ×8 at 0.3623 0.9151 0.1400
Li ×4 at 0.5000 0.8571 0.1794
Li ×2 at 0.5000 0.0000 0.3653
N ×2 at 0.5000 0.0000 0.2889
Volume 5057.8 Å³ per formula unit, formation energy -81 kcal/mol

---

### Na15Li8Ba12N6
Space group R-3m (No. 166), 123 atoms in the conventional cell
Cell: a = 12.296 Å, c = 32.718 Å
Ba ×18 at 0.2274 0.1137 0.0941
Ba ×18 at 0.4564 0.5436 0.2713
Na ×18 at 0.1649 0.8351 0.1876
Na ×18 at 0.7929 0.8964 0.2936
Na ×6 at 0.0000 0.0000 0.2031
Na ×3 at 0.3333 0.6667 0.1667
Li ×6 at 0.0000 0.0000 0.0386
Li ×18 at 0.0000 0.7993 0.0000
N ×18 at 0.5703 0.4297 0.2846
Volume 1428.0 Å³ per formula unit, formation energy -248 kcal/mol


## Crystal structures of Ba2NF (±7 meV/atom)

a) R-3m, 90.1 Å³ per formula unit, relative energy 0 meV/atom; a = 3.979 Å, c = 19.715 Å
   Ba (0.667, 0.333, 0.091): 3 N at 2.74 Å, 3 F at 2.92 Å
   N (0.333, 0.667, 0.167): 6 Ba at 2.74 Å
   F (0.000, 0.000, 0.000): 6 Ba at 2.92 Å

b) I4_1/amd, 91.1 Å³ per formula unit, relative energy 44 meV/atom; a = 5.648 Å, c = 11.422 Å; origin choice 2
   Ba (0.500, 0.750, 0.142): 3 N at 2.66–2.83 Å, 3 F at 2.83–3.05 Å
   N (0.500, 0.750, 0.375): 6 Ba at 2.66–2.83 Å
   F (0.000, 0.250, 0.375): 6 Ba at 2.83–3.05 Å

c) Amm2, 93.4 Å³ per formula unit, relative energy 126 meV/atom; a = 5.162 Å, b = 5.501 Å, c = 6.580 Å
   Ba (0.000, 0.000, 0.940): 3 F at 2.71–2.81 Å, 2 N at 2.72 Å
   Ba (0.500, 0.000, 0.464): 3 N at 2.60–2.83 Å, 2 F at 2.61 Å
   N (0.500, 0.000, 0.069): 5 Ba at 2.60–2.83 Å
   F (0.000, 0.000, 0.527): 5 Ba at 2.61–2.81 Å


## Crystal structures of NaBaN (±0.5 kcal/mol)

a) P6_3mc, 67.1 Å³ per formula unit, relative energy 3.8 kcal/mol; a = 4.109 Å, c = 9.172 Å
   Ba (0.000, 0.000, 0.496): 3 N at 2.65 Å
   Na (0.667, 0.333, 0.725): 3 N at 2.55 Å
   N (0.333, 0.667, 0.624): 3 Na at 2.55 Å, 3 Ba at 2.65 Å

b) Pnma, 66.1 Å³ per formula unit, relative energy 0.0 kcal/mol; a = 9.654 Å, b = 4.296 Å, c = 6.370 Å
   Ba (0.150, 0.750, 0.481): 4 N at 2.75–2.91 Å
   Na (0.074, 0.750, 0.957): 3 N at 2.54–2.57 Å
   N (0.390, 0.750, 0.250): 3 Na at 2.54–2.57 Å, 4 Ba at 2.75–2.91 Å


## Numbers of N neighbours of Ba, 604 sites with N alone

- 6: share 30%
- 5: share 21%
- 7: share 16%
- 8: share 11%
- 4: share 7%
- 9: share 4%
- 12: share 3%
- 10: share 3%
- other: share 3%


## Crystal structures of BaFe2N2 (±7 meV/atom)

1) P-3m1, 68.5 Å³ per formula unit, relative energy 197 meV/atom; a = 3.455 Å, c = 6.628 Å
   Ba (0.000, 0.000, 0.500): 6 N at 2.87 Å
   Fe (0.667, 0.333, 0.113): 4 N at 2.00–2.06 Å, 3 Fe at 2.49 Å
   N (0.667, 0.333, 0.812): 4 Fe at 2.00–2.06 Å, 3 Ba at 2.87 Å

2) C2/c, 73.9 Å³ per formula unit, relative energy 0 meV/atom; a = 12.818 Å, b = 4.501 Å, c = 5.698 Å, β = 115.9 °
   Ba (0.000, 0.302, 0.250): 6 N at 2.76–3.02 Å
   Fe (0.773, 0.077, 0.675): 3 N at 1.89–1.92 Å, 3 Fe at 2.39–2.57 Å
   N (0.144, 0.162, 0.022): 3 Fe at 1.89–1.92 Å, 3 Ba at 2.76–3.02 Å


## Ba3J2N4 in Pnna (No. 52): J = Cr, Mo and W (±0.05 eV/atom)

compound  a (Å)  b (Å)   c (Å)   energy of formation (eV/atom)
Ba3Cr2N4  6.108  10.124  10.002  −0.701
Ba3Mo2N4  6.190  10.682  10.176  −0.600
Ba3W2N4   6.190  10.727  10.228  −0.549


## Ba3R2N4 in C2/c (No. 15): R = Ti, Cr, Fe and Co (±0.05 eV per atom)

- Ba3Ti2N4: a 12.308 Å, b 9.100 Å, c 5.914 Å, β 92.1 °, volume per formula unit 165.5 Å³, R–N distance 1.95 Å, formation energy -9.17 eV per formula unit
- Ba3Cr2N4: a 12.083 Å, b 8.936 Å, c 5.731 Å, β 93.7 °, volume per formula unit 154.4 Å³, R–N distance 1.88 Å, formation energy -5.05 eV per formula unit
- Ba3Fe2N4: a 11.727 Å, b 8.950 Å, c 5.980 Å, β 94.5 °, volume per formula unit 156.4 Å³, R–N distance 1.97 Å, formation energy -3.74 eV per formula unit
- Ba3Co2N4: a 11.714 Å, b 8.932 Å, c 5.770 Å, β 95.1 °, volume per formula unit 150.3 Å³, R–N distance 1.91 Å, formation energy -2.27 eV per formula unit